Lowest-energy products of mixtures of solids, 0 K (calculated, from a machine-learned potential)

3 PI3 + RhI3 → 6 I2 + RhP3   -47 ± 30 kJ/mol
MgSe + Sb2Se3: no products of lower energy found
MnF2 + 2 AsF5 → MnAs2F12   -88 ± 10 kJ/mol
LuN + TmN: no products of lower energy found
ReSe2 + 2 Sn → Re + 2 SnSe   -62 ± 18 kJ/mol
Gd2S3 + Mo: no products of lower energy found
MoCl6 + NdCl3: no products of lower energy found
Na2Se + BaSe: no products of lower energy found

* * *

Er2Te3 + 6 K → 2 Er + 3 K2Te   -56 ± 10 kcal/mol
2 PrF3 + 3 Eu → 2 Pr + 3 EuF2   -52 ± 5 kcal/mol
ReS2 + In2S3: no products of lower energy found
Sm2Se3 + Lu2Se3 → 2 SmLuSe3   0 ± 7 kcal/mol